## Relaxed crystal structures (calculated, ±0.03 eV/atom)

### Ba8Bi6O21
Space group P-1 (No. 2), 70 atoms in the conventional cell
Cell: a = 8.697 Å, b = 10.619 Å, c = 13.790 Å, α = 81.54 °, β = 88.97 °, γ = 66.41 °
Ba ×2 at 0.6748 0.1492 0.7900; neighbours 11 O at 2.71–3.57 Å
Ba ×2 at 0.1848 0.1426 0.7955; neighbours 10 O at 2.62–3.33 Å
Ba ×2 at 0.6004 0.2927 0.0657; neighbours 12 O at 2.74–3.61 Å
Ba ×2 at 0.5353 0.4324 0.3613; neighbours 11 O at 2.64–3.60 Å
Ba ×2 at 0.2663 0.9914 0.4900; neighbours 8 O at 2.71–3.20 Å
Ba ×2 at 0.9041 0.7128 0.9335; neighbours 12 O at 2.65–3.45 Å
Ba ×2 at 0.0405 0.4191 0.3646; neighbours 12 O at 2.69–3.54 Å
Ba ×2 at 0.0743 0.8654 0.7081; neighbours 6 O at 2.49–2.52 Å
Bi ×2 at 0.2841 0.4268 0.8551; neighbours 6 O at 2.03–2.27 Å
Bi ×2 at 0.3484 0.2855 0.5752; neighbours 6 O at 2.21–2.37 Å
Bi ×2 at 0.4278 0.1456 0.2829; neighbours 6 O at 2.01–2.26 Å
Bi ×2 at 0.7884 0.4358 0.8509; neighbours 6 O at 2.20–2.38 Å
Bi ×2 at 0.8569 0.2921 0.5783; neighbours 6 O at 2.02–2.16 Å
Bi ×1 at 0.0000 0.0000 0.0000; neighbours 6 O at 2.02–2.25 Å
Bi ×1 at 0.5000 0.0000 0.0000; neighbours 6 O at 2.10–2.14 Å
O ×2 at 0.6261 0.2700 0.5764; neighbours 2 Bi at 2.11–2.35 Å, 4 Ba at 2.84–3.15 Å
O ×2 at 0.4199 0.2118 0.9435; neighbours 2 Bi at 2.10–2.27 Å, 4 Ba at 2.76–3.27 Å
O ×2 at 0.4135 0.0495 0.6387; neighbours 2 Bi at 2.11–2.37 Å, 3 Ba at 2.71–3.19 Å
O ×2 at 0.5177 0.4430 0.8560; neighbours 2 Bi at 2.11–2.33 Å, 4 Ba at 2.94–3.13 Å
O ×2 at 0.2429 0.0264 0.0086; neighbours 2 Bi at 2.14–2.25 Å, 4 Ba at 2.78–3.42 Å
O ×2 at 0.6165 0.2093 0.2643; neighbours 1 Bi at 2.01 Å, 3 Ba at 2.50–2.74 Å
O ×2 at 0.2377 0.5054 0.9876; neighbours 2 Bi at 2.09–2.38 Å, 4 Ba at 2.88–3.15 Å
O ×2 at 0.3709 0.2226 0.4187; neighbours 2 Bi at 2.12–2.33 Å, 4 Ba at 2.83–3.20 Å
O ×2 at 0.3484 0.3238 0.7325; neighbours 2 Bi at 2.09–2.27 Å, 4 Ba at 2.75–3.52 Å
O ×2 at 0.4969 0.0515 0.1430; neighbours 2 Bi at 2.12–2.26 Å, 4 Ba at 2.76–3.45 Å
O ×2 at 0.0653 0.3872 0.8672; neighbours 2 Bi at 2.11–2.26 Å, 4 Ba at 2.71–3.46 Å
O ×2 at 0.2334 0.0866 0.2910; neighbours 1 Bi at 2.02 Å, 5 Ba at 2.52–3.54 Å
O ×2 at 0.2643 0.5158 0.5172; neighbours 2 Bi at 2.13–2.27 Å, 4 Ba at 2.70–3.41 Å
O ×2 at 0.9567 0.1243 0.6837; neighbours 1 Bi at 2.02 Å, 3 Ba at 2.49–2.77 Å
O ×2 at 0.1596 0.6127 0.7699; neighbours 1 Bi at 2.03 Å, 5 Ba at 2.50–3.61 Å
O ×2 at 0.8893 0.1933 0.9105; neighbours 2 Bi at 2.09–2.38 Å, 4 Ba at 2.74–3.33 Å
O ×2 at 0.2687 0.3390 0.1998; neighbours 2 Bi at 2.13–2.24 Å, 3 Ba at 2.65–3.30 Å
O ×2 at 0.0769 0.3318 0.5732; neighbours 2 Bi at 2.12–2.21 Å, 3 Ba at 2.69–3.33 Å
O ×2 at 0.7832 0.4172 0.6945; neighbours 2 Bi at 2.16–2.20 Å, 3 Ba at 2.64–3.42 Å
O ×2 at 0.0635 0.8209 0.5354; neighbours 1 Bi at 2.06 Å, 5 Ba at 2.51–3.60 Å
O ×2 at 0.0766 0.8969 0.8844; neighbours 1 Bi at 2.02 Å, 5 Ba at 2.50–3.57 Å
Volume 576.6 Å³ per formula unit, formation energy -2.079 eV/atom

### Ba11Bi9O30
Space group P-1 (No. 2), 50 atoms in the conventional cell
Cell: a = 8.704 Å, b = 10.583 Å, c = 10.624 Å, α = 80.27 °, β = 66.17 °, γ = 66.42 °
Ba ×2 at 0.2495 0.0022 0.4979; neighbours 12 O at 2.68–3.48 Å
Ba ×2 at 0.6368 0.4079 0.3056; neighbours 12 O at 2.68–3.50 Å
Ba ×2 at 0.0405 0.8054 0.1096; neighbours 11 O at 2.66–3.49 Å
Ba ×2 at 0.4502 0.1898 0.8990; neighbours 11 O at 2.71–3.48 Å
Ba ×2 at 0.8490 0.6048 0.6973; neighbours 11 O at 2.77–3.47 Å
Ba ×1 at 0.0000 0.5000 0.0000; neighbours 6 O at 2.47–2.51 Å
Bi ×2 at 0.0957 0.0976 0.2052; neighbours 6 O at 2.02–2.13 Å
Bi ×1 at 0.5000 0.5000 0.0000; neighbours 6 O at 2.02–2.15 Å
Bi ×2 at 0.3055 0.2944 0.5959; neighbours 6 O at 2.03–2.14 Å
Bi ×2 at 0.3931 0.8944 0.8020; neighbours 6 O at 2.22–2.36 Å
Bi ×2 at 0.8015 0.2990 0.5988; neighbours 6 O at 2.23–2.27 Å
O ×2 at 0.0112 0.7040 0.8497; neighbours 1 Bi at 2.02 Å, 4 Ba at 2.47–3.26 Å
O ×2 at 0.3969 0.0872 0.6583; neighbours 2 Bi at 2.10–2.34 Å, 4 Ba at 2.68–3.43 Å
O ×2 at 0.7854 0.4955 0.4711; neighbours 2 Bi at 2.14–2.27 Å, 4 Ba at 2.79–3.31 Å
O ×2 at 0.1964 0.8894 0.2693; neighbours 2 Bi at 2.13–2.23 Å, 4 Ba at 2.71–3.48 Å
O ×2 at 0.6286 0.3023 0.0788; neighbours 2 Bi at 2.15–2.28 Å, 3 Ba at 2.66–3.48 Å
O ×2 at 0.8183 0.6509 0.2030; neighbours 1 Bi at 2.03 Å, 5 Ba at 2.47–3.47 Å
O ×2 at 0.2248 0.0271 0.9988; neighbours 2 Bi at 2.13–2.32 Å, 4 Ba at 2.83–3.30 Å
O ×2 at 0.6468 0.4256 0.7919; neighbours 2 Bi at 2.15–2.25 Å, 4 Ba at 2.87–3.37 Å
O ×2 at 0.0305 0.8418 0.5860; neighbours 2 Bi at 2.12–2.27 Å, 4 Ba at 2.74–3.50 Å
O ×2 at 0.4348 0.2375 0.3867; neighbours 2 Bi at 2.11–2.25 Å, 4 Ba at 2.77–3.40 Å
O ×2 at 0.2988 0.4383 0.0205; neighbours 1 Bi at 2.02 Å, 4 Ba at 2.51–3.50 Å
O ×2 at 0.6635 0.8833 0.8128; neighbours 2 Bi at 2.11–2.36 Å, 4 Ba at 2.88–3.21 Å
O ×2 at 0.0670 0.2802 0.5999; neighbours 2 Bi at 2.12–2.24 Å, 4 Ba at 2.88–3.30 Å
O ×2 at 0.4558 0.6839 0.4179; neighbours 2 Bi at 2.12–2.25 Å, 4 Ba at 2.82–3.30 Å
O ×2 at 0.8635 0.0616 0.2254; neighbours 2 Bi at 2.12–2.22 Å, 4 Ba at 2.74–3.49 Å
Volume 820.4 Å³ per formula unit, formation energy -2.052 eV/atom

### BaBiO3
Space group R-3 (No. 148), 30 atoms in the conventional cell
Cell: a = 6.157 Å, c = 14.825 Å
Ba ×6 at 0.0000 0.0000 0.7512; neighbours 12 O at 2.72–3.44 Å
Bi ×3 at 0.6667 0.3333 0.3333; neighbours 6 O at 2.10 Å
Bi ×3 at 0.0000 0.0000 0.5000; neighbours 6 O at 2.29 Å
O ×18 at 0.3500 0.2332 0.4144; neighbours 2 Bi at 2.10–2.29 Å, 4 Ba at 2.72–3.44 Å
Volume 81.1 Å³ per formula unit, formation energy -1.999 eV/atom
Same arrangement of atoms: NiTbO3, NiLaO3, NiPrO3

### Ba5Bi14O21
Space group P1 (No. 1), 40 atoms in the conventional cell
Cell: a = 3.574 Å, b = 3.618 Å, c = 59.156 Å, α = 91.57 °, β = 91.68 °, γ = 90.01 °
Ba ×1 at 0.5575 0.5444 0.9366; neighbours 11 O at 2.66–3.53 Å
Ba ×1 at 0.5129 0.5320 0.8288; neighbours 6 O at 2.58–2.96 Å
Ba ×1 at 0.4625 0.4815 0.7261; neighbours 6 O at 2.67–3.17 Å
Ba ×1 at 0.5871 0.5956 0.1654; neighbours 6 O at 2.67–2.91 Å
Ba ×1 at 0.0300 0.0434 0.1080; neighbours 6 O at 2.51–2.85 Å
Bi ×1 at 0.0429 0.0215 0.8800; neighbours 5 O at 2.01–2.91 Å
Bi ×1 at 0.9876 0.0033 0.7781; neighbours 6 O at 2.17–2.89 Å
Bi ×1 at 0.9117 0.9673 0.6778; neighbours 4 O at 2.34–2.78 Å
Bi ×1 at 0.3897 0.7234 0.6273; neighbours 3 O at 2.14–2.24 Å
Bi ×1 at 0.9914 0.2820 0.5755; neighbours 3 O at 2.36–2.81 Å
Bi ×1 at 0.3248 0.7516 0.5345; neighbours 2 O at 2.35–2.43 Å
Bi ×1 at 0.7559 0.2462 0.4815; neighbours 5 O at 2.14–2.85 Å
Bi ×1 at 0.0874 0.7256 0.4307; neighbours 5 O at 2.18–2.83 Å
Bi ×1 at 0.6484 0.2777 0.3757; neighbours 2 O at 2.21–2.55 Å
Bi ×1 at 0.8456 0.6676 0.3297; neighbours 4 O at 2.30–2.85 Å
Bi ×1 at 0.3586 0.1444 0.2826; neighbours 2 O at 2.35–2.49 Å
Bi ×1 at 0.9447 0.1211 0.2196; neighbours 4 O at 2.04–2.49 Å
Bi ×1 at 0.5058 0.4876 0.0585; neighbours 6 O at 2.18–2.92 Å
Bi ×1 at 0.9774 0.9836 0.0053; neighbours 3 O at 2.13–2.19 Å
O ×1 at 0.0506 0.0906 0.9556; neighbours 1 O at 1.49 Å, 4 Ba at 2.66–2.91 Å
O ×1 at 0.9204 0.3049 0.9757; neighbours 1 O at 1.49 Å, 1 Bi at 2.13 Å, 2 Ba at 2.78–3.42 Å
O ×1 at 0.0595 0.0182 0.9139; neighbours 1 Bi at 2.01 Å, 4 Ba at 2.81–2.94 Å
O ×1 at 0.5417 0.3883 0.8774; neighbours 4 Bi at 2.23–2.91 Å, 2 Ba at 2.94–3.53 Å
O ×1 at 0.0087 0.0235 0.8205; neighbours 1 Bi at 2.51 Å, 4 Ba at 2.58–2.60 Å
O ×1 at 0.4881 0.6303 0.7792; neighbours 4 Bi at 2.24–2.89 Å, 2 Ba at 2.96–3.17 Å
O ×1 at 0.9695 0.9786 0.7414; neighbours 1 Bi at 2.17 Å, 4 Ba at 2.68–2.73 Å
O ×1 at 0.5014 0.4699 0.6811; neighbours 4 Bi at 2.34–2.78 Å, 1 Ba at 2.67 Å
O ×1 at 0.8899 0.3590 0.6223; neighbours 3 Bi at 2.23–2.81 Å
O ×1 at 0.3347 0.7885 0.5914; neighbours 3 Bi at 2.14–2.37 Å
O ×1 at 0.1312 0.2556 0.5104; neighbours 4 Bi at 2.14–2.85 Å
O ×1 at 0.0678 0.7421 0.4716; neighbours 3 Bi at 2.21–2.42 Å
O ×1 at 0.7732 0.2271 0.4398; neighbours 3 Bi at 2.20–2.47 Å
O ×1 at 0.7009 0.7282 0.4015; neighbours 4 Bi at 2.18–2.83 Å
O ×1 at 0.4515 0.1628 0.3245; neighbours 5 Bi at 2.30–2.85 Å
O ×1 at 0.3758 0.1331 0.2430; neighbours 3 Bi at 2.04–2.49 Å
O ×1 at 0.1568 0.6127 0.2017; neighbours 2 Bi at 2.24 Å, 2 Ba at 2.68–2.91 Å
O ×1 at 0.0878 0.0922 0.1504; neighbours 5 Ba at 2.51–2.72 Å
O ×1 at 0.5232 0.5376 0.0953; neighbours 1 Bi at 2.18 Å, 4 Ba at 2.65 Å
O ×1 at 0.0066 0.1261 0.0602; neighbours 4 Bi at 2.22–2.92 Å, 1 Ba at 2.85 Å
O ×1 at 0.4862 0.2835 0.0161; neighbours 3 Bi at 2.17–2.59 Å
Volume 764.5 Å³ per formula unit, formation energy -1.289 eV/atom

### Ba2Bi2O5
Space group P2_1/c (No. 14), 18 atoms in the conventional cell
Cell: a = 7.290 Å, b = 7.565 Å, c = 6.005 Å, β = 99.09 °
Ba ×4 at 0.3652 0.0761 0.2288; neighbours 9 O at 2.57–3.03 Å
Bi ×4 at 0.8695 0.1214 0.2761; neighbours 4 O at 2.05–2.46 Å
O ×4 at 0.6785 0.2487 0.5389; neighbours 2 Bi at 2.07–2.46 Å, 4 Ba at 2.87–3.02 Å
O ×4 at 0.3072 0.4114 0.2178; neighbours 1 Bi at 2.05 Å, 4 Ba at 2.57–3.03 Å
O ×2 at 0.0000 0.0000 0.0000; neighbours 2 Bi at 2.24 Å, 2 Ba at 2.85 Å
Volume 163.5 Å³ per formula unit, formation energy -2.098 eV/atom

### BaBiO3
Space group Pm-3m (No. 221), 5 atoms in the conventional cell
Cell: a = 4.337 Å
Ba ×1 at 0.5000 0.5000 0.5000; neighbours 12 O at 3.07 Å
Bi ×1 at 0.0000 0.0000 0.0000; neighbours 6 O at 2.17 Å
O ×3 at 0.0000 0.5000 0.0000; neighbours 2 Bi at 2.17 Å, 4 Ba at 3.07 Å
Volume 81.6 Å³ per formula unit, formation energy -1.970 eV/atom
Same arrangement of atoms: PuTiO3, SrGeO3, KAlH3, AlZrO3